## Polymorphs of GdB2C2 (calculated, machine-learned potential, ±3 kJ/mol)

A) P4_2/mmc, 52.2 Å³ per formula unit, relative energy 79.1 kJ/mol; a = 3.793 Å, c = 7.260 Å
   Gd (0.500, 0.500, 0.750): 8 C at 2.72 Å, 8 B at 2.75 Å, 6 Gd at 3.63–3.79 Å
   B (0.715, 0.000, 0.000): 2 C at 1.60 Å, 1 B at 1.63 Å, 4 Gd at 2.75 Å
   C (0.000, 0.687, 0.000): 1 C at 1.42 Å, 2 B at 1.60 Å, 4 Gd at 2.72 Å
B) P4/mbm, 51.5 Å³ per formula unit, relative energy 0.0 kJ/mol; a = 5.344 Å, c = 3.609 Å
   Gd (0.500, 0.500, 0.000): 8 C at 2.70 Å, 8 B at 2.75 Å, 6 Gd at 3.61–3.78 Å
   B (0.863, 0.363, 0.500): 3 C at 1.52–1.60 Å, 4 Gd at 2.75 Å
   C (0.662, 0.162, 0.500): 3 B at 1.52–1.60 Å, 4 Gd at 2.70 Å

## Crystal structure (±0.05 eV per atom)

### GdNi12B6
Space group Cmc2_1 (No. 36), 76 atoms in the conventional cell
Cell: a = 9.507 Å, b = 7.343 Å, c = 10.948 Å
Gd ×4 at 0.5000 0.6666 0.5022
Ni ×4 at 0.5000 0.9346 0.0818
Ni ×4 at 0.5000 0.7198 0.9012
Ni ×8 at 0.3690 0.8254 0.2658
Ni ×8 at 0.1318 0.9871 0.2457
Ni ×8 at 0.6936 0.0358 0.4320
Ni ×8 at 0.3171 0.6862 0.0627
Ni ×8 at 0.6315 0.1575 0.2237
B ×4 at 0.5000 0.6636 0.1614
B ×4 at 0.5000 0.0118 0.3444
B ×8 at 0.2834 0.9570 0.1150
B ×8 at 0.2071 0.8057 0.3781
Volume 191.1 Å³ per formula unit, formation energy -7.02 eV per formula unit

## Crystal structure (±5 kJ/mol per atom)

### Gd2B5
Space group P2_1/c (No. 14), 28 atoms in the conventional cell
Cell: a = 7.112 Å, b = 7.122 Å, c = 7.148 Å, β = 102.69 °
Gd ×4 at 0.7396 0.6847 0.2555; neighbours 12 B at 2.62–2.89 Å, 8 Gd at 3.61–3.92 Å
Gd ×4 at 0.7286 0.3104 0.6258; neighbours 12 B at 2.64–3.00 Å, 9 Gd at 3.61–4.30 Å
B ×4 at 0.1852 0.4980 0.0394; neighbours 5 B at 1.67–1.82 Å, 4 Gd at 2.63–2.71 Å
B ×4 at 0.5748 0.5101 0.9260; neighbours 2 B at 1.66 Å, 6 Gd at 2.69–3.00 Å
B ×4 at 0.0038 0.6736 0.0403; neighbours 5 B at 1.72–1.81 Å, 4 Gd at 2.64–2.71 Å
B ×4 at 0.0002 0.0899 0.9101; neighbours 3 B at 1.72–1.81 Å, 6 Gd at 2.75–2.93 Å
B ×4 at 0.0028 0.0385 0.6739; neighbours 5 B at 1.73–1.82 Å, 4 Gd at 2.62–2.72 Å
Volume 88.3 Å³ per formula unit, formation energy -412 kJ/mol